## Relaxed crystal structures (computed, ±0.05 eV/atom)

Li8NiO5F
Space group P1 (No. 1), 15 atoms in the conventional cell
Cell: a = 5.223 Å, b = 5.225 Å, c = 5.681 Å, α = 90.77 °, β = 116.12 °, γ = 114.40 °
Li ×1 at 0.2438 0.4700 0.3563
Li ×1 at 0.1276 0.2301 0.6592
Li ×1 at 0.4097 0.8925 0.6488
Li ×1 at 0.7208 0.3657 0.0135
Li ×1 at 0.3199 0.6776 0.9773
Li ×1 at 0.5732 0.0946 0.3425
Li ×1 at 0.8944 0.7919 0.3639
Li ×1 at 0.7615 0.5213 0.6563
Ni ×1 at 0.9508 0.9621 0.9750
O ×1 at 0.5021 0.5874 0.7633
O ×1 at 0.8654 0.1037 0.2311
O ×1 at 0.1580 0.7731 0.2278
O ×1 at 0.8197 0.2055 0.7558
O ×1 at 0.1137 0.8873 0.7562
F ×1 at 0.5394 0.4372 0.2730
Volume 123.1 Å³ per formula unit, formation energy -2.028 eV/atom

---

Ca5Pt2
Space group C2/c (No. 15), 28 atoms in the conventional cell
Cell: a = 16.094 Å, b = 6.636 Å, c = 7.627 Å, β = 97.69 °
Ca ×8 at 0.0887 0.8889 0.4195
Ca ×8 at 0.2182 0.4213 0.3213
Ca ×4 at 0.5000 0.9251 0.2500
Pt ×8 at 0.1102 0.7120 0.0822
Volume 201.8 Å³ per formula unit, formation energy -0.583 eV/atom

---

Se5SO3F
Space group P2_12_12_1 (No. 19), 80 atoms in the conventional cell
Cell: a = 8.710 Å, b = 12.740 Å, c = 14.992 Å
Se ×4 at 0.6473 0.4789 0.1018
Se ×4 at 0.6674 0.5536 0.7190
Se ×4 at 0.0405 0.1247 0.4962
Se ×4 at 0.0809 0.1129 0.2558
Se ×4 at 0.7745 0.9523 0.3594
Se ×4 at 0.8410 0.8880 0.4956
Se ×4 at 0.2258 0.8449 0.9370
Se ×4 at 0.7533 0.3874 0.9755
Se ×4 at 0.3786 0.3722 0.6379
Se ×4 at 0.0564 0.7850 0.4653
S ×4 at 0.8840 0.9161 0.0933
S ×4 at 0.9903 0.7682 0.7321
O ×4 at 0.0361 0.5044 0.4444
O ×4 at 0.2158 0.3622 0.4686
O ×4 at 0.0267 0.3491 0.3498
O ×4 at 0.8573 0.7400 0.6798
O ×4 at 0.3658 0.2341 0.1850
O ×4 at 0.5313 0.1441 0.2914
F ×4 at 0.4943 0.3286 0.2986
F ×4 at 0.7335 0.0301 0.6593
Volume 207.9 Å³ per formula unit, formation energy -0.767 eV/atom